Crystal structures (calculated, from a machine-learned potential, ±0.05 eV/atom)

### Mg3Ti2Ge3O12
Space group C2/c (No. 15), 160 atoms in the conventional cell
Cell: a = 12.092 Å, b = 17.507 Å, c = 10.213 Å, β = 125.90 °
Mg ×8 at 0.0685 0.1852 0.1176; neighbours 6 O at 2.16–2.29 Å
Mg ×8 at 0.6995 0.0467 0.3637; neighbours 6 O at 2.10–2.55 Å
Mg ×4 at 0.0000 0.1477 0.7500; neighbours 6 O at 2.14–2.24 Å
Mg ×4 at 0.0000 0.3627 0.2500; neighbours 6 O at 2.11–2.34 Å
Ti ×4 at 0.7500 0.2500 0.5000; neighbours 6 O at 1.97–2.07 Å
Ti ×4 at 0.7500 0.2500 0.0000; neighbours 6 O at 1.98–2.06 Å
Ti ×4 at 0.0000 0.5000 0.5000; neighbours 6 O at 1.97–2.07 Å
Ti ×4 at 0.0000 0.0000 0.0000; neighbours 6 O at 1.98–2.08 Å
Ge ×8 at 0.8007 0.0689 0.1177; neighbours 4 O at 1.74–1.77 Å
Ge ×8 at 0.7388 0.3775 0.2510; neighbours 4 O at 1.74–1.76 Å
Ge ×8 at 0.9315 0.3126 0.8748; neighbours 4 O at 1.74 Å
O ×8 at 0.9361 0.1097 0.9056; neighbours 1 Ge at 1.76 Å, 1 Ti at 2.08 Å, 2 Mg at 2.22–2.24 Å
O ×8 at 0.8691 0.4530 0.0464; neighbours 1 Ge at 1.77 Å, 1 Ti at 2.07 Å, 2 Mg at 2.26–2.34 Å
O ×8 at 0.1390 0.1622 0.3632; neighbours 1 Ge at 1.75 Å, 1 Ti at 1.98 Å, 1 Mg at 2.16 Å
O ×8 at 0.7803 0.1408 0.5941; neighbours 1 Ge at 1.76 Å, 1 Ti at 2.07 Å, 2 Mg at 2.16–2.55 Å
O ×8 at 0.9516 0.2426 0.5931; neighbours 1 Ge at 1.75 Å, 1 Ti at 2.04 Å, 2 Mg at 2.14–2.26 Å
O ×8 at 0.8418 0.4570 0.2965; neighbours 1 Ge at 1.74 Å, 1 Ti at 1.97 Å, 1 Mg at 2.11 Å
O ×8 at 0.7261 0.2034 0.3094; neighbours 1 Ge at 1.74 Å, 1 Ti at 1.97 Å, 1 Mg at 2.16 Å
O ×8 at 0.8195 0.3145 0.2007; neighbours 1 Ge at 1.74 Å, 1 Ti at 2.04 Å, 1 Mg at 2.11 Å
O ×8 at 0.8459 0.0664 0.3150; neighbours 1 Ge at 1.75 Å, 1 Ti at 2.06 Å, 2 Mg at 2.13–2.24 Å
O ×8 at 0.3793 0.4981 0.5712; neighbours 1 Ge at 1.74 Å, 1 Ti at 1.98 Å, 1 Mg at 2.13 Å
O ×8 at 0.9282 0.2892 0.0394; neighbours 1 Ge at 1.75 Å, 1 Ti at 2.06 Å, 2 Mg at 2.20–2.29 Å
O ×8 at 0.4647 0.0928 0.3567; neighbours 1 Ge at 1.74 Å, 1 Ti at 2.06 Å, 1 Mg at 2.10 Å
Volume 218.9 Å³ per formula unit, formation energy -2.599 eV/atom

### Ce3Ti
Space group Pm-3m (No. 221), 4 atoms in the conventional cell
Cell: a = 4.759 Å
Ce ×3 at 0.0000 0.5000 0.5000; neighbours 14 Ce at 3.36–4.76 Å, 4 Ti at 3.36 Å
Ti ×1 at 0.0000 0.0000 0.0000; neighbours 12 Ce at 3.36 Å
Volume 107.8 Å³ per formula unit, formation energy 0.165 eV/atom

### NaO5
Space group P1 (No. 1), 12 atoms in the conventional cell
Cell: a = 3.965 Å, b = 6.946 Å, c = 7.349 Å, α = 92.79 °, β = 104.11 °, γ = 96.27 °
Na ×1 at 0.4760 0.7131 0.0233; neighbours 6 O at 2.32–3.04 Å
Na ×1 at 0.6272 0.2560 0.0980; neighbours 8 O at 2.31–2.90 Å
O ×1 at 0.0775 0.0341 0.8057; neighbours 1 O at 1.22 Å, 1 Na at 2.90 Å
O ×1 at 0.9100 0.9768 0.1158; neighbours 1 O at 1.31 Å, 2 Na at 2.32 Å
O ×1 at 0.1507 0.4456 0.1112; neighbours 1 O at 1.35 Å, 3 Na at 2.31–2.44 Å
O ×1 at 0.9287 0.5234 0.9734; neighbours 1 O at 1.35 Å, 3 Na at 2.35–2.44 Å
O ×1 at 0.7711 0.0271 0.8107; neighbours 1 O at 1.22 Å, 2 Na at 2.79–3.04 Å
O ×1 at 0.2375 0.9846 0.1098; neighbours 1 O at 1.31 Å, 2 Na at 2.32 Å
O ×1 at 0.2842 0.7131 0.5150; neighbours 1 O at 1.21 Å
O ×1 at 0.6336 0.3035 0.4668; neighbours 1 O at 1.21 Å, 1 Na at 2.71 Å
O ×1 at 0.3660 0.2680 0.5158; neighbours 1 O at 1.21 Å
O ×1 at 0.5374 0.7548 0.4546; neighbours 1 O at 1.21 Å
Volume 97.3 Å³ per formula unit, formation energy -0.418 eV/atom

### Nd6Nb5S16
Space group Amm2 (No. 38), 108 atoms in the conventional cell
Cell: a = 22.551 Å, b = 16.622 Å, c = 5.695 Å
Nd ×4 at 0.8282 0.0000 0.9335; neighbours 8 S at 2.80–3.10 Å
Nd ×8 at 0.8265 0.1664 0.4584; neighbours 8 S at 2.82–3.49 Å
Nd ×8 at 0.3269 0.3327 0.4594; neighbours 8 S at 2.83–3.48 Å
Nd ×4 at 0.3276 0.5000 0.9341; neighbours 8 S at 2.79–3.11 Å
Nb ×4 at 0.0000 0.3990 0.8716; neighbours 6 S at 2.47–2.50 Å
Nb ×4 at 0.0000 0.3014 0.3735; neighbours 6 S at 2.46–2.49 Å
Nb ×4 at 0.5000 0.1007 0.5304; neighbours 6 S at 2.47 Å
Nb ×2 at 0.0000 0.0000 0.8675; neighbours 6 S at 2.46–2.48 Å
Nb ×4 at 0.5000 0.1985 0.0345; neighbours 6 S at 2.47–2.50 Å
Nb ×2 at 0.5000 0.0000 0.0303; neighbours 6 S at 2.44–2.47 Å
S ×4 at 0.2009 0.5000 0.9426; neighbours 5 Nd at 2.84–2.97 Å
S ×8 at 0.2007 0.3333 0.4546; neighbours 5 Nd at 2.84–2.93 Å
S ×4 at 0.0683 0.5000 0.7040; neighbours 3 Nb at 2.46 Å, 1 Nd at 2.80 Å
S ×8 at 0.0695 0.2029 0.2051; neighbours 3 Nb at 2.46–2.50 Å, 2 Nd at 2.82–3.49 Å
S ×8 at 0.2996 0.3336 0.9543; neighbours 5 Nd at 2.83–2.94 Å
S ×4 at 0.2989 0.5000 0.4422; neighbours 5 Nd at 2.85–2.97 Å
S ×8 at 0.4289 0.4025 0.6980; neighbours 3 Nb at 2.47–2.50 Å, 2 Nd at 2.91–3.11 Å
S ×8 at 0.5693 0.2014 0.6988; neighbours 3 Nb at 2.47–2.48 Å, 2 Nd at 2.83–3.48 Å
S ×8 at 0.9289 0.4004 0.2058; neighbours 3 Nb at 2.48 Å, 2 Nd at 2.93–3.10 Å
S ×4 at 0.4315 0.0000 0.6987; neighbours 3 Nb at 2.44–2.47 Å, 1 Nd at 2.79 Å
Volume 533.7 Å³ per formula unit, formation energy -1.986 eV/atom